# Relaxed crystal structures (calculated, from a machine-learned potential, ±1.5 kcal/mol per atom)

Na2CuP2O7
Space group P2_1/c (No. 14), 48 atoms in the conventional cell
Cell: a = 5.085 Å, b = 13.374 Å, c = 9.898 Å, β = 117.99 °
Na ×4 at 0.4157 0.3888 0.1309; neighbours 6 O at 2.35–2.70 Å
Na ×4 at 0.0814 0.2909 0.3476; neighbours 8 O at 2.23–2.99 Å
Cu ×4 at 0.4463 0.1581 0.2430; neighbours 5 O at 1.94–2.37 Å
P ×4 at 0.2285 0.6802 0.4566; neighbours 4 O at 1.50–1.61 Å
P ×4 at 0.9777 0.0359 0.2726; neighbours 4 O at 1.48–1.63 Å
O ×4 at 0.3548 0.7257 0.3579; neighbours 1 P at 1.53 Å, 1 Cu at 1.95 Å, 3 Na at 2.36–2.99 Å
O ×4 at 0.0786 0.2765 0.5852; neighbours 1 P at 1.53 Å, 1 Cu at 1.99 Å, 3 Na at 2.37–2.74 Å
O ×4 at 0.5631 0.3125 0.3754; neighbours 1 P at 1.50 Å, 3 Na at 2.35–2.79 Å, 1 Cu at 2.37 Å
O ×4 at 0.0842 0.9314 0.2867; neighbours 1 P at 1.48 Å, 2 Na at 2.23–2.35 Å
O ×4 at 0.2628 0.5508 0.1780; neighbours 1 P at 1.53 Å, 1 Cu at 1.94 Å, 1 Na at 2.42 Å
O ×4 at 0.2275 0.1139 0.3508; neighbours 1 P at 1.54 Å, 1 Cu at 1.96 Å, 2 Na at 2.47 Å
O ×4 at 0.1756 0.5643 0.4089; neighbours 2 P at 1.61–1.63 Å
Volume 148.6 Å³ per formula unit, formation energy -635 kcal/mol

Nd2Xe5As6F46
Space group C2/m (No. 12), 118 atoms in the conventional cell
Cell: a = 34.503 Å, b = 5.855 Å, c = 10.006 Å, β = 104.15 °
Nd ×4 at 0.8825 0.5000 0.1990; neighbours 9 F at 2.29–2.42 Å
As ×4 at 0.8230 0.0000 0.9452; neighbours 6 F at 1.69–1.78 Å
As ×4 at 0.8683 0.0000 0.4700; neighbours 6 F at 1.70–1.77 Å
As ×4 at 0.9658 0.0000 0.1778; neighbours 6 F at 1.69–1.78 Å
Xe ×4 at 0.5909 0.0000 0.2015; neighbours 2 F at 1.93–2.09 Å
Xe ×4 at 0.7233 0.0000 0.6307; neighbours 2 F at 1.94–2.10 Å
Xe ×2 at 0.5000 0.0000 0.5000; neighbours 2 F at 2.00 Å
F ×8 at 0.6919 0.2876 0.1719; neighbours 1 As at 1.70 Å
F ×4 at 0.8698 0.0000 0.9176; neighbours 1 As at 1.70 Å
F ×8 at 0.8520 0.7872 0.5584; neighbours 1 As at 1.70 Å
F ×8 at 0.9999 0.7863 0.8020; neighbours 1 As at 1.70 Å
F ×4 at 0.5711 0.0000 0.3663; neighbours 1 Xe at 1.93 Å
F ×8 at 0.9271 0.2067 0.1578; neighbours 1 As at 1.78 Å, 1 Nd at 2.41 Å
F ×4 at 0.8242 0.0000 0.3476; neighbours 1 As at 1.71 Å
F ×8 at 0.8400 0.2062 0.0776; neighbours 1 As at 1.78 Å, 1 Nd at 2.39 Å
F ×4 at 0.7784 0.0000 0.9882; neighbours 1 As at 1.69 Å
F ×4 at 0.5417 0.5000 0.9960; neighbours 1 As at 1.69 Å
F ×4 at 0.5542 0.0000 0.6308; neighbours 1 Xe at 2.00 Å, 1 Nd at 2.42 Å
F ×4 at 0.5319 0.5000 0.6496; neighbours 1 As at 1.71 Å
F ×4 at 0.7345 0.5000 0.4667; neighbours 1 Xe at 1.94 Å
F ×4 at 0.9141 0.0000 0.5815; neighbours 1 As at 1.70 Å
F ×4 at 0.6767 0.0000 0.7319; neighbours 1 Xe at 2.10 Å, 1 Nd at 2.31 Å
F ×4 at 0.6140 0.0000 0.0270; neighbours 1 Xe at 2.09 Å, 1 Nd at 2.29 Å
F ×8 at 0.8861 0.7935 0.3702; neighbours 1 As at 1.77 Å, 1 Nd at 2.41 Å
Volume 980.0 Å³ per formula unit, formation energy -2907 kcal/mol

PbSbBrO2
Space group Cmcm (No. 63), 20 atoms in the conventional cell
Cell: a = 5.635 Å, b = 12.518 Å, c = 5.465 Å
Sb ×4 at 0.0000 0.0773 0.7500; neighbours 4 O at 2.10 Å
Pb ×4 at 0.0000 0.3868 0.7500; neighbours 4 O at 2.50 Å, 4 Br at 3.19–3.33 Å
Br ×4 at 0.5000 0.2453 0.7500; neighbours 4 Pb at 3.19–3.33 Å
O ×8 at 0.7252 0.5000 0.5000; neighbours 2 Sb at 2.10 Å, 2 Pb at 2.50 Å
Volume 96.4 Å³ per formula unit, formation energy -153 kcal/mol

U5CrSb3
Space group P6_3/mcm (No. 193), 18 atoms in the conventional cell
Cell: a = 9.100 Å, c = 5.973 Å
U ×6 at 0.2534 0.0000 0.7500; neighbours 2 Cr at 2.75 Å, 5 Sb at 3.10–3.26 Å, 10 U at 3.76–3.99 Å
U ×4 at 0.3333 0.6667 0.5000; neighbours 8 U at 2.99–3.76 Å, 6 Sb at 3.19 Å
Cr ×2 at 0.0000 0.0000 0.5000; neighbours 6 U at 2.75 Å, 2 Cr at 2.99 Å
Sb ×6 at 0.6122 0.0000 0.7500; neighbours 9 U at 3.10–3.26 Å
Volume 214.2 Å³ per formula unit, formation energy -64 kcal/mol

NaNd3PtO7
Space group Cc (No. 9), 48 atoms in the conventional cell
Cell: a = 9.676 Å, b = 5.758 Å, c = 11.913 Å, β = 105.47 °
Na ×4 at 0.6506 0.7769 0.2405; neighbours 7 O at 2.25–2.64 Å
Nd ×4 at 0.5670 0.7547 0.9380; neighbours 9 O at 2.23–3.28 Å
Nd ×4 at 0.4464 0.2457 0.0697; neighbours 10 O at 2.19–3.34 Å
Nd ×4 at 0.3167 0.2447 0.7574; neighbours 7 O at 2.28–2.57 Å
Pt ×4 at 0.7520 0.7530 0.4959; neighbours 6 O at 1.99–2.04 Å
O ×4 at 0.8450 0.9613 0.3992; neighbours 1 Pt at 2.03 Å, 4 Nd at 2.35–3.28 Å, 1 Na at 2.52 Å
O ×4 at 0.5460 0.8233 0.4041; neighbours 1 Pt at 2.04 Å, 1 Na at 2.44 Å, 3 Nd at 2.45–2.46 Å
O ×4 at 0.2705 0.9733 0.4028; neighbours 1 Pt at 1.99 Å, 4 Nd at 2.28–3.20 Å, 1 Na at 2.64 Å
O ×4 at 0.1705 0.0315 0.5935; neighbours 1 Pt at 2.02 Å, 4 Nd at 2.42–3.19 Å, 1 Na at 2.54 Å
O ×4 at 0.4462 0.1781 0.5982; neighbours 1 Pt at 1.99 Å, 1 Na at 2.25 Å, 4 Nd at 2.46–3.34 Å
O ×4 at 0.7454 0.0341 0.5983; neighbours 1 Pt at 2.04 Å, 1 Na at 2.39 Å, 4 Nd at 2.42–3.25 Å
O ×4 at 0.5681 0.7951 0.7524; neighbours 3 Nd at 2.19–2.41 Å, 1 Na at 2.61 Å
Volume 159.9 Å³ per formula unit, formation energy -765 kcal/mol

MgFe6O10F2
Space group P1 (No. 1), 19 atoms in the conventional cell
Cell: a = 5.227 Å, b = 5.623 Å, c = 7.295 Å, α = 79.73 °, β = 86.89 °, γ = 87.72 °
Mg ×1 at 0.0062 0.9849 0.5082; neighbours 5 O at 1.98–2.16 Å, 1 F at 2.03 Å
Fe ×1 at 0.5426 0.1334 0.3036; neighbours 5 O at 1.90–2.03 Å
Fe ×1 at 0.4531 0.5275 0.0041; neighbours 5 O at 1.81–1.92 Å, 1 F at 2.48 Å
Fe ×1 at 0.4903 0.8567 0.6683; neighbours 6 O at 1.78–2.41 Å
Fe ×1 at 0.9048 0.6238 0.2943; neighbours 4 O at 1.84–1.96 Å, 1 F at 2.08 Å
Fe ×1 at 0.0633 0.4013 0.6861; neighbours 3 O at 1.86–1.98 Å, 2 F at 1.93–2.08 Å
Fe ×1 at 0.0832 0.0228 0.0118; neighbours 4 O at 1.89–1.98 Å, 1 F at 2.06 Å
O ×1 at 0.8635 0.6501 0.5560; neighbours 3 Fe at 1.86–2.41 Å, 1 Mg at 2.02 Å
O ×1 at 0.8553 0.9766 0.2396; neighbours 3 Fe at 1.90–1.98 Å, 1 Mg at 2.16 Å
O ×1 at 0.6221 0.7972 0.9001; neighbours 2 Fe at 1.81–1.83 Å
O ×1 at 0.6317 0.4706 0.2229; neighbours 3 Fe at 1.84–1.95 Å
O ×1 at 0.6602 0.1205 0.5659; neighbours 2 Fe at 1.78–2.03 Å, 1 Mg at 1.99 Å
O ×1 at 0.3545 0.8675 0.4419; neighbours 2 Fe at 1.82–1.92 Å, 1 Mg at 1.98 Å
O ×1 at 0.3437 0.5507 0.7611; neighbours 3 Fe at 1.87–1.91 Å
O ×1 at 0.3430 0.2087 0.0822; neighbours 3 Fe at 1.88–1.94 Å
O ×1 at 0.1594 0.0537 0.7470; neighbours 3 Fe at 1.93–2.12 Å, 1 Mg at 2.06 Å
O ×1 at 0.1569 0.6899 0.0954; neighbours 3 Fe at 1.89–1.92 Å
F ×1 at 0.8550 0.3205 0.9132; neighbours 3 Fe at 1.93–2.48 Å
F ×1 at 0.1251 0.3271 0.4179; neighbours 1 Mg at 2.03 Å, 2 Fe at 2.08 Å
Volume 210.6 Å³ per formula unit, formation energy -773 kcal/mol